Relaxed crystal structures (computed, machine-learned potential, ±5 kJ/mol per atom)

K2MgCdCr2H4O10
Space group P1 (No. 1), 20 atoms in the conventional cell
Cell: a = 5.936 Å, b = 6.181 Å, c = 7.616 Å, α = 104.02 °, β = 95.72 °, γ = 107.82 °
K ×1 at 0.3405 0.6526 0.1990; neighbours 8 O at 2.66–3.07 Å
K ×1 at 0.7187 0.3654 0.8249; neighbours 8 O at 2.61–3.26 Å
Mg ×1 at 0.3295 0.0944 0.4873; neighbours 4 O at 1.94–1.97 Å
Cr ×1 at 0.6694 0.3055 0.2383; neighbours 4 O at 1.66–1.79 Å
Cr ×1 at 0.3682 0.6882 0.7528; neighbours 4 O at 1.67–1.76 Å
Cd ×1 at 0.0293 0.9931 0.0012; neighbours 6 O at 2.21–2.36 Å
H ×1 at 0.9374 0.0346 0.3221; neighbours 1 O at 0.97 Å
H ×1 at 0.8663 0.9555 0.6215; neighbours 1 O at 0.97 Å
H ×1 at 0.8627 0.7145 0.3388; neighbours 1 O at 0.99 Å
H ×1 at 0.0843 0.2084 0.6911; neighbours 1 O at 1.00 Å
O ×1 at 0.0475 0.9494 0.2911; neighbours 1 H at 0.97 Å, 1 Mg at 1.94 Å, 1 Cd at 2.28 Å, 1 K at 2.91 Å
O ×1 at 0.6237 0.1290 0.3806; neighbours 1 Cr at 1.70 Å, 1 Mg at 1.97 Å, 2 K at 2.82–3.26 Å
O ×1 at 0.3723 0.8642 0.6134; neighbours 1 Cr at 1.69 Å, 1 Mg at 1.96 Å, 2 K at 3.07 Å
O ×1 at 0.7334 0.6023 0.3785; neighbours 1 H at 0.99 Å, 1 Cr at 1.79 Å, 1 K at 2.72 Å
O ×1 at 0.3104 0.3890 0.6349; neighbours 1 Cr at 1.76 Å, 1 Mg at 1.94 Å, 1 K at 2.76 Å
O ×1 at 0.4324 0.2523 0.0777; neighbours 1 Cr at 1.66 Å, 1 Cd at 2.36 Å, 2 K at 2.66–2.77 Å
O ×1 at 0.6184 0.7672 0.9099; neighbours 1 Cr at 1.67 Å, 1 Cd at 2.34 Å, 2 K at 2.67–2.97 Å
O ×1 at 0.9146 0.3022 0.1438; neighbours 1 Cr at 1.69 Å, 1 Cd at 2.29 Å, 2 K at 2.69–2.75 Å
O ×1 at 0.1397 0.6903 0.8731; neighbours 1 Cr at 1.71 Å, 1 Cd at 2.21 Å, 2 K at 2.61–2.74 Å
O ×1 at 0.9658 0.0818 0.7284; neighbours 2 H at 0.97–1.00 Å, 1 Cd at 2.30 Å, 1 K at 2.63 Å
Volume 253.5 Å³ per formula unit, formation energy −3279 kJ/mol

MgNi2O4
Space group Cm (No. 8), 28 atoms in the conventional cell
Cell: a = 10.020 Å, b = 5.765 Å, c = 5.798 Å, β = 125.23 °
Mg ×2 at 0.5034 0.5000 0.0281; neighbours 4 O at 1.92–1.98 Å
Mg ×2 at 0.6250 0.0000 0.8753; neighbours 6 O at 2.01–2.05 Å
Ni ×2 at 0.7469 0.5000 0.7309; neighbours 4 O at 1.93 Å
Ni ×4 at 0.3741 0.7488 0.3752; neighbours 6 O at 1.86–2.10 Å
Ni ×2 at 0.6261 0.0000 0.3741; neighbours 6 O at 1.88 Å
O ×4 at 0.6065 0.7705 0.5874; neighbours 3 Ni at 1.90–1.94 Å, 1 Mg at 2.05 Å
O ×2 at 0.3793 0.0000 0.5874; neighbours 3 Ni at 1.88–1.93 Å, 1 Mg at 2.03 Å
O ×2 at 0.3962 0.0000 0.1364; neighbours 4 Ni at 1.88–2.10 Å
O ×2 at 0.3566 0.5000 0.6112; neighbours 3 Ni at 1.89–2.06 Å, 1 Mg at 1.98 Å
O ×4 at 0.1433 0.2735 0.1586; neighbours 2 Ni at 1.88 Å, 2 Mg at 1.95–2.02 Å
O ×2 at 0.3682 0.5000 0.1640; neighbours 2 Ni at 1.86 Å, 2 Mg at 1.92–2.01 Å
Volume 68.4 Å³ per formula unit, formation energy −1085 kJ/mol

Nb3Cr8Si
Space group P3m1 (No. 156), 12 atoms in the conventional cell
Cell: a = 4.870 Å, c = 7.934 Å
Nb ×1 at 0.3333 0.6667 0.4429; neighbours 12 Cr at 2.77–2.86 Å, 3 Si at 2.97 Å, 1 Nb at 3.04 Å
Nb ×1 at 0.3333 0.6667 0.0595; neighbours 12 Cr at 2.84–2.88 Å, 4 Nb at 2.99–3.04 Å
Nb ×1 at 0.0000 0.0000 0.9331; neighbours 12 Cr at 2.85–2.89 Å, 1 Si at 2.93 Å, 3 Nb at 2.99 Å
Cr ×1 at 0.6667 0.3333 0.5000; neighbours 6 Cr at 2.42 Å, 3 Nb at 2.85 Å, 3 Si at 2.86 Å
Cr ×1 at 0.6667 0.3333 0.0007; neighbours 6 Cr at 2.47 Å, 6 Nb at 2.85 Å
Cr ×3 at 0.4970 0.5030 0.7461; neighbours 6 Cr at 2.39–2.48 Å, 4 Nb at 2.77–2.85 Å, 2 Si at 2.83 Å
Cr ×3 at 0.8381 0.1619 0.2537; neighbours 6 Cr at 2.37–2.50 Å, 1 Si at 2.82 Å, 5 Nb at 2.86–2.89 Å
Si ×1 at 0.0000 0.0000 0.5642; neighbours 12 Cr at 2.82–2.86 Å, 4 Nb at 2.93–2.97 Å
Volume 163.0 Å³ per formula unit, formation energy 0 kJ/mol
Same arrangement of atoms: Ta3Fe8Si, Nb3Co8Si, Zr3Mn8Si, Ta3Mn8Al

ZnVO2
Space group C2/m (No. 12), 32 atoms in the conventional cell
Cell: a = 14.754 Å, b = 2.866 Å, c = 9.225 Å, β = 92.99 °
V ×4 at 0.8362 0.5000 0.9924; neighbours 6 O at 1.93–2.01 Å, 2 V at 2.87 Å
V ×4 at 0.9985 0.0000 0.2183; neighbours 5 O at 1.73–1.95 Å, 2 V at 2.87 Å
Zn ×4 at 0.2305 0.0000 0.3406; neighbours 1 O at 2.05 Å
Zn ×4 at 0.1101 0.5000 0.4927; neighbours 2 O at 2.02–2.15 Å
O ×4 at 0.1035 0.0000 0.8843; neighbours 3 V at 1.73–2.01 Å
O ×4 at 0.9328 0.5000 0.8596; neighbours 3 V at 1.92 Å
O ×4 at 0.7706 0.0000 0.8816; neighbours 3 V at 1.98–2.01 Å, 1 Zn at 2.05 Å
O ×4 at 0.9860 0.5000 0.3598; neighbours 2 V at 1.95 Å, 2 Zn at 2.02–2.15 Å
Volume 48.7 Å³ per formula unit, formation energy −713 kJ/mol


Relaxed crystal structure (±0.03 eV per atom)

CoLa4O8
Space group Cmmm (No. 65), 26 atoms in the conventional cell
Cell: a = 5.250 Å, b = 12.734 Å, c = 5.277 Å
La ×4; neighbours 9 O at 2.50–2.72 Å
La ×4; neighbours 9 O at 2.28–2.71 Å
Co ×2; neighbours 6 O at 1.82–2.04 Å
O ×8; neighbours 1 Co at 1.82 Å, 4 La at 2.50–2.55 Å
O ×4; neighbours 1 Co at 2.04 Å, 5 La at 2.62–2.66 Å
O ×4; neighbours 5 La at 2.28–2.72 Å
Volume 176.4 Å³ per formula unit, formation energy -40.15 eV per formula unit